Average voltages against K, lowest structures at 0 K (calculated, machine-learned potential, ±0.13 V)

| composition without K | step | K per unit of it | voltage against K metal (V) |
| --- | --- | --- | --- |
| Li3FeO4 | Li3FeO4 to K2Li3FeO4 | 0 to 2 | 2.15 |
| MnAsO4 | MnAsO4 to K2Mn3As3O12 | 0 to 0.67 | 3.75 |

---

P2O5 with oxides of group 3 (±20 kJ/mol)

Sc: reaction Sc2O3 + 3 P2O5 = 2 ScP3O9; reaction energy per formula unit formed -298 kJ/mol; change in volume 23.2 %. Y: reaction Y2O3 + 3 P2O5 = 2 YP3O9; reaction energy per formula unit formed -351 kJ/mol; change in volume 18.3 %. La: reaction La2O3 + 3 P2O5 = 2 LaP3O9; reaction energy per formula unit formed -397 kJ/mol; change in volume 12.0 %.

---

Na2O with oxides of the pnictogens (±0.07 eV)

element,reaction,reaction energy per formula unit formed (eV)
As,As2O3 + Na2O ⟶ 2 NaAsO2,-1.29
Sb,Sb2O3 + Na2O ⟶ 2 NaSbO2,-0.91
Bi,Bi2O3 + Na2O ⟶ 2 NaBiO2,-0.71

---

Tl2O with oxides of the alkali metals (±5 kJ/mol)

Na: reaction Na2O + Tl2O = 2 NaTlO; reaction energy per formula unit formed -11 kJ/mol. K: reaction K2O + Tl2O = 2 KTlO; reaction energy per formula unit formed -55 kJ/mol. Rb: reaction Rb2O + Tl2O = 2 RbTlO; reaction energy per formula unit formed -64 kJ/mol. Cs: reaction Cs2O + Tl2O = 2 CsTlO; reaction energy per formula unit formed -63 kJ/mol.